Relaxed crystal structures (calculated, from a machine-learned potential, ±0.03 eV per atom)

LiSr4Mn2Ga2O10
Space group P1 (No. 1), 19 atoms in the conventional cell
Cell: a = 5.537 Å, b = 5.776 Å, c = 9.014 Å, α = 107.45 °, β = 107.29 °, γ = 90.02 °
Sr ×1; neighbours 9 O at 2.45–3.26 Å
Sr ×1; neighbours 7 O at 2.40–3.27 Å
Sr ×1; neighbours 9 O at 2.39–3.35 Å
Sr ×1; neighbours 9 O at 2.47–3.33 Å
Li ×1; neighbours 3 O at 1.75–1.93 Å
Mn ×1; neighbours 5 O at 2.02–2.22 Å
Mn ×1; neighbours 6 O at 1.94–2.43 Å
Ga ×1; neighbours 4 O at 1.81–1.91 Å
Ga ×1; neighbours 4 O at 1.80–1.92 Å
O ×1; neighbours 1 Li at 1.93 Å, 2 Mn at 2.00–2.17 Å, 4 Sr at 2.57–3.23 Å
O ×1; neighbours 1 Li at 1.82 Å, 2 Mn at 1.95–2.22 Å, 3 Sr at 2.56–2.71 Å
O ×1; neighbours 2 Mn at 1.94–2.03 Å, 4 Sr at 2.44–2.90 Å
O ×1; neighbours 2 Mn at 1.94–2.12 Å, 4 Sr at 2.49–3.10 Å
O ×1; neighbours 1 Ga at 1.84 Å, 1 Mn at 2.02 Å, 4 Sr at 2.64–3.26 Å
O ×1; neighbours 1 Li at 1.75 Å, 1 Ga at 1.83 Å, 3 Sr at 2.52–3.14 Å
O ×1; neighbours 1 Ga at 1.80 Å, 1 Mn at 2.35 Å, 4 Sr at 2.53–3.35 Å
O ×1; neighbours 1 Ga at 1.81 Å, 1 Mn at 2.43 Å, 4 Sr at 2.57–3.33 Å
O ×1; neighbours 2 Ga at 1.91 Å, 2 Sr at 2.45–2.47 Å
O ×1; neighbours 2 Ga at 1.91 Å, 2 Sr at 2.39 Å
Volume 261.3 Å³ per formula unit, formation energy −47.95 eV per formula unit

---

LiSr4Mn2Ga2O11
Space group P1 (No. 1), 20 atoms in the conventional cell
Cell: a = 5.631 Å, b = 5.724 Å, c = 8.429 Å, α = 107.07 °, β = 108.04 °, γ = 95.95 °
Sr ×1; neighbours 11 O at 2.53–3.17 Å
Sr ×1; neighbours 10 O at 2.48–3.18 Å
Sr ×1; neighbours 10 O at 2.47–3.20 Å
Sr ×1; neighbours 9 O at 2.45–3.11 Å
Li ×1; neighbours 4 O at 1.84–1.93 Å
Mn ×1; neighbours 6 O at 1.88–2.39 Å
Mn ×1; neighbours 6 O at 1.81–2.20 Å
Ga ×1; neighbours 5 O at 1.87–2.03 Å
Ga ×1; neighbours 5 O at 1.86–2.06 Å
O ×1; neighbours 1 Ga at 1.86 Å, 1 Mn at 1.96 Å, 4 Sr at 2.54–3.17 Å
O ×1; neighbours 1 Mn at 1.81 Å, 1 Ga at 1.93 Å, 4 Sr at 2.57–3.18 Å
O ×1; neighbours 1 Li at 1.84 Å, 1 Mn at 1.88 Å, 1 Ga at 2.03 Å, 4 Sr at 2.55–3.20 Å
O ×1; neighbours 1 Li at 1.85 Å, 1 Ga at 1.89 Å, 1 Mn at 2.20 Å, 3 Sr at 2.45–3.08 Å
O ×1; neighbours 2 Mn at 1.90–2.39 Å, 4 Sr at 2.53–2.82 Å
O ×1; neighbours 2 Mn at 1.94–2.26 Å, 4 Sr at 2.48–2.83 Å
O ×1; neighbours 2 Mn at 1.90 Å, 1 Li at 1.91 Å, 3 Sr at 2.59–2.82 Å
O ×1; neighbours 2 Mn at 1.90–1.92 Å, 4 Sr at 2.47–2.85 Å
O ×1; neighbours 2 Ga at 1.87 Å, 4 Sr at 2.60–2.99 Å
O ×1; neighbours 2 Ga at 1.89–2.05 Å, 4 Sr at 2.56–2.96 Å
O ×1; neighbours 2 Ga at 1.89–2.06 Å, 1 Li at 1.93 Å, 2 Sr at 2.51–2.53 Å
Volume 241.2 Å³ per formula unit, formation energy −50.64 eV per formula unit

---

LiSr4Mn2Ga2O11
Space group P1 (No. 1), 20 atoms in the conventional cell
Cell: a = 5.631 Å, b = 5.700 Å, c = 8.443 Å, α = 107.41 °, β = 107.83 °, γ = 95.62 °
Sr ×1; neighbours 11 O at 2.47–3.38 Å
Sr ×1; neighbours 10 O at 2.47–3.25 Å
Sr ×1; neighbours 10 O at 2.47–3.14 Å
Sr ×1; neighbours 11 O at 2.52–3.16 Å
Li ×1; neighbours 4 O at 1.82–1.90 Å
Mn ×1; neighbours 6 O at 1.84–2.30 Å
Mn ×1; neighbours 6 O at 1.87–2.01 Å
Ga ×1; neighbours 5 O at 1.87–2.06 Å
Ga ×1; neighbours 5 O at 1.86–2.06 Å
O ×1; neighbours 1 Li at 1.87 Å, 1 Ga at 1.92 Å, 1 Mn at 2.08 Å, 4 Sr at 2.50–3.38 Å
O ×1; neighbours 1 Li at 1.82 Å, 1 Mn at 1.87 Å, 1 Ga at 2.06 Å, 4 Sr at 2.48–3.25 Å
O ×1; neighbours 1 Mn at 1.84 Å, 1 Ga at 1.89 Å, 4 Sr at 2.58–3.14 Å
O ×1; neighbours 1 Ga at 1.86 Å, 1 Mn at 2.01 Å, 4 Sr at 2.55–3.16 Å
O ×1; neighbours 2 Mn at 1.90 Å, 1 Li at 1.90 Å, 4 Sr at 2.67–3.28 Å
O ×1; neighbours 2 Mn at 1.90–1.93 Å, 4 Sr at 2.47–2.80 Å
O ×1; neighbours 2 Mn at 1.94–2.30 Å, 4 Sr at 2.53–2.69 Å
O ×1; neighbours 2 Mn at 1.93–2.26 Å, 4 Sr at 2.47–2.99 Å
O ×1; neighbours 2 Ga at 1.90–2.04 Å, 4 Sr at 2.53–3.00 Å
O ×1; neighbours 2 Ga at 1.87 Å, 4 Sr at 2.65–3.07 Å
O ×1; neighbours 1 Li at 1.89 Å, 2 Ga at 1.90–2.06 Å, 2 Sr at 2.52 Å
Volume 240.7 Å³ per formula unit, formation energy −50.55 eV per formula unit

---

LiSr4Mn2Ga2O10
Space group P-1 (No. 2), 19 atoms in the conventional cell
Cell: a = 5.451 Å, b = 5.693 Å, c = 9.319 Å, α = 106.98 °, β = 106.11 °, γ = 91.31 °
Sr ×2; neighbours 8 O at 2.43–2.84 Å
Sr ×2; neighbours 8 O at 2.35–3.36 Å
Li ×1; neighbours 4 O at 1.90–1.96 Å
Mn ×1; neighbours 6 O at 2.03–2.49 Å
Mn ×1; neighbours 4 O at 1.87–1.90 Å
Ga ×2; neighbours 4 O at 1.81–1.93 Å
O ×2; neighbours 2 Mn at 1.87–2.03 Å, 1 Li at 1.96 Å, 3 Sr at 2.61–2.78 Å
O ×2; neighbours 1 Li at 1.90 Å, 2 Mn at 1.90–2.12 Å, 4 Sr at 2.60–3.36 Å
O ×2; neighbours 1 Ga at 1.82 Å, 4 Sr at 2.43–3.31 Å, 1 Mn at 2.49 Å
O ×2; neighbours 1 Ga at 1.81 Å, 3 Sr at 2.44–3.08 Å
O ×2; neighbours 2 Ga at 1.89–1.93 Å, 2 Sr at 2.35–2.43 Å
Volume 264.0 Å³ per formula unit, formation energy −48.06 eV per formula unit

---

LiSr4Mn2Ga2O10
Space group P1 (No. 1), 19 atoms in the conventional cell
Cell: a = 5.621 Å, b = 5.622 Å, c = 8.941 Å, α = 108.13 °, β = 107.97 °, γ = 90.68 °
Sr ×1; neighbours 8 O at 2.46–3.21 Å
Sr ×1; neighbours 8 O at 2.50–3.17 Å
Sr ×1; neighbours 8 O at 2.50–3.22 Å
Sr ×1; neighbours 9 O at 2.46–3.37 Å
Li ×1; neighbours 4 O at 2.02–2.24 Å
Mn ×1; neighbours 6 O at 2.07–2.45 Å
Mn ×1; neighbours 5 O at 1.89–2.65 Å
Ga ×1; neighbours 4 O at 1.82–1.93 Å
Ga ×1; neighbours 4 O at 1.81–1.94 Å
O ×1; neighbours 2 Mn at 1.90–2.08 Å, 4 Sr at 2.54–2.69 Å
O ×1; neighbours 2 Mn at 1.90–2.10 Å, 4 Sr at 2.55–2.62 Å
O ×1; neighbours 2 Mn at 1.90–2.09 Å, 4 Sr at 2.54–2.64 Å
O ×1; neighbours 2 Mn at 1.89–2.07 Å, 4 Sr at 2.55–2.69 Å
O ×1; neighbours 1 Ga at 1.82 Å, 1 Li at 2.24 Å, 1 Mn at 2.45 Å, 4 Sr at 2.58–3.22 Å
O ×1; neighbours 1 Ga at 1.82 Å, 1 Mn at 2.34 Å, 4 Sr at 2.58–3.18 Å
O ×1; neighbours 1 Ga at 1.81 Å, 1 Li at 2.02 Å, 2 Sr at 2.54–2.61 Å
O ×1; neighbours 1 Ga at 1.82 Å, 1 Li at 2.06 Å, 3 Sr at 2.55–3.37 Å, 1 Mn at 2.65 Å
O ×1; neighbours 2 Ga at 1.89 Å, 2 Sr at 2.46 Å
O ×1; neighbours 2 Ga at 1.93 Å, 1 Li at 2.20 Å, 2 Sr at 2.50 Å
Volume 253.6 Å³ per formula unit, formation energy −49.97 eV per formula unit

---

LiSr4Mn2Ga2O11
Space group C2/m (No. 12), 40 atoms in the conventional cell
Cell: a = 7.839 Å, b = 7.656 Å, c = 8.656 Å, β = 116.11 °
Sr ×4; neighbours 11 O at 2.50–3.27 Å
Sr ×4; neighbours 11 O at 2.54–3.00 Å
Li ×2; neighbours 4 O at 1.89–1.91 Å
Mn ×4; neighbours 6 O at 1.95–2.03 Å
Ga ×4; neighbours 5 O at 1.82–1.96 Å
O ×8; neighbours 1 Ga at 1.94 Å, 1 Mn at 2.03 Å, 4 Sr at 2.56–2.96 Å
O ×4; neighbours 1 Li at 1.89 Å, 2 Mn at 1.95 Å, 4 Sr at 2.54–3.27 Å
O ×4; neighbours 1 Li at 1.91 Å, 2 Mn at 1.96 Å, 4 Sr at 2.66–2.98 Å
O ×2; neighbours 2 Ga at 1.82 Å, 4 Sr at 2.50–2.79 Å
O ×4; neighbours 2 Ga at 1.96 Å, 4 Sr at 2.50–2.80 Å
Volume 233.2 Å³ per formula unit, formation energy −49.36 eV per formula unit